## Relaxed crystal structures (calculated, ±5 kJ/mol per atom)

### CaC2
Space group R-3m (No. 166), 9 atoms in the conventional cell
Cell: a = 4.821 Å, c = 6.432 Å
Ca ×3 at 0.0000 0.0000 0.0000
C ×6 at 0.6667 0.3333 0.9312
Volume 43.2 Å³ per formula unit, formation energy 7 kJ/mol

### CaCdC2O6
Space group R-3 (No. 148), 30 atoms in the conventional cell
Cell: a = 4.951 Å, c = 16.530 Å
Ca ×3 at 0.6667 0.3333 0.3333
Cd ×3 at 0.0000 0.0000 0.5000
C ×6 at 0.6667 0.3333 0.5805
O ×18 at 0.9242 0.3301 0.5813
Volume 117.0 Å³ per formula unit, formation energy -1986 kJ/mol
Same arrangement of atoms: MgVC2O6, LiCoC2O6, LiVC2O6, ErScB2O6